# Crystal structures (calculated, ±3 kJ/mol per atom)

### Na4MgCo2O6
Space group Cm (No. 8), 26 atoms in the conventional cell
Cell: a = 6.107 Å, b = 11.231 Å, c = 4.941 Å, β = 91.31 °
Na ×4 at 0.6808 0.1692 0.4919
Na ×4 at 0.3041 0.1979 0.0213
Mg ×2 at 0.4441 0.0000 0.8279
Co ×2 at 0.3624 0.5000 0.9468
Co ×2 at 0.1604 0.0000 0.4347
O ×4 at 0.6603 0.1229 0.9933
O ×4 at 0.3152 0.1306 0.5560
O ×2 at 0.3778 0.5000 0.5627
O ×2 at 0.1617 0.0000 0.0493
Volume 169.4 Å³ per formula unit, formation energy -2007 kJ/mol

### Na6MgCo2O6
Space group C2 (No. 5), 30 atoms in the conventional cell
Cell: a = 9.877 Å, b = 8.618 Å, c = 4.870 Å, β = 93.40 °
Na ×4 at 0.6549 0.7213 0.1519
Na ×4 at 0.3915 0.0462 0.1891
Na ×4 at 0.6131 0.2711 0.2781
Mg ×2 at 0.5000 0.8311 0.5000
Co ×4 at 0.8117 0.9944 0.2826
O ×4 at 0.6311 0.6959 0.6928
O ×4 at 0.6119 0.9771 0.2931
O ×4 at 0.3743 0.3034 0.2213
Volume 206.9 Å³ per formula unit, formation energy -2239 kJ/mol

### NaMgCoO2
Space group R3m (No. 160), 15 atoms in the conventional cell
Cell: a = 3.119 Å, c = 22.604 Å
Na ×3 at 0.6667 0.3333 0.3042
Mg ×3 at 0.3333 0.6667 0.0769
Co ×3 at 0.3333 0.6667 0.2004
O ×3 at 0.0000 0.0000 0.2329
O ×3 at 0.6667 0.3333 0.0429
Volume 63.5 Å³ per formula unit, formation energy -757 kJ/mol
Same arrangement of atoms: NaMgNiO2

### NaMgCoO2
Space group Cm (No. 8), 10 atoms in the conventional cell
Cell: a = 10.388 Å, b = 4.295 Å, c = 3.634 Å, β = 110.18 °
Na ×2 at 0.7022 0.5000 0.9010
Mg ×2 at 0.1175 0.5000 0.3182
Co ×2 at 0.8952 0.0000 0.0950
O ×2 at 0.0761 0.0000 0.2769
O ×2 at 0.7094 0.0000 0.9088
Volume 76.1 Å³ per formula unit, formation energy -779 kJ/mol

### Na6MgCo2O6
Space group P1 (No. 1), 15 atoms in the conventional cell
Cell: a = 4.464 Å, b = 6.531 Å, c = 7.523 Å, α = 100.37 °, β = 94.64 °, γ = 101.74 °
Na ×1 at 0.8067 0.3458 0.3176
Na ×1 at 0.2612 0.3684 0.0696
Na ×1 at 0.7532 0.7890 0.4624
Na ×1 at 0.2643 0.2956 0.5217
Na ×1 at 0.7842 0.5757 0.8965
Na ×1 at 0.2492 0.7509 0.7125
Mg ×1 at 0.7144 0.9695 0.0374
Co ×1 at 0.7710 0.1609 0.7550
Co ×1 at 0.2114 0.8052 0.2351
O ×1 at 0.0158 0.0274 0.2613
O ×1 at 0.7075 0.2605 0.0079
O ×1 at 0.7835 0.3554 0.6172
O ×1 at 0.2454 0.6152 0.3865
O ×1 at 0.8094 0.8918 0.7748
O ×1 at 0.3729 0.7187 0.0145
Volume 209.7 Å³ per formula unit, formation energy -2285 kJ/mol

### NaMg14CoO16
Space group P4/mmm (No. 123), 32 atoms in the conventional cell
Cell: a = 8.381 Å, c = 4.198 Å
Na ×1 at 0.5000 0.5000 0.0000
Mg ×2 at 0.0000 0.5000 0.0000
Mg ×4 at 0.0000 0.2512 0.5000
Mg ×4 at 0.5000 0.2547 0.5000
Mg ×4 at 0.2539 0.2539 0.0000
Co ×1 at 0.0000 0.0000 0.0000
O ×4 at 0.2325 0.0000 0.0000
O ×4 at 0.2333 0.5000 0.0000
O ×4 at 0.2481 0.2481 0.5000
O ×1 at 0.0000 0.0000 0.5000
O ×2 at 0.0000 0.5000 0.5000
O ×1 at 0.5000 0.5000 0.5000
Volume 294.9 Å³ per formula unit, formation energy -8890 kJ/mol
Same arrangement of atoms: Mg14CuSnO16, LiMg14WO16, Mg14FeNbO16, NaMg14YO16

### NaMgCoO2
Space group R3m (No. 160), 15 atoms in the conventional cell
Cell: a = 3.196 Å, c = 22.456 Å
Na ×3 at 0.3333 0.6667 0.5485
Mg ×3 at 0.0000 0.0000 0.6537
Co ×3 at 0.6667 0.3333 0.4339
O ×3 at 0.6667 0.3333 0.6205
O ×3 at 0.3333 0.6667 0.4084
Volume 66.2 Å³ per formula unit, formation energy -777 kJ/mol

### Na4MgCo2O6
Space group P1 (No. 1), 13 atoms in the conventional cell
Cell: a = 5.589 Å, b = 5.791 Å, c = 5.915 Å, α = 66.93 °, β = 76.62 °, γ = 76.92 °
Na ×1 at 0.8746 0.0226 0.7347
Na ×1 at 0.4358 0.0876 0.2564
Na ×1 at 0.4440 0.6644 0.9038
Na ×1 at 0.9780 0.8991 0.2498
Mg ×1 at 0.5117 0.5237 0.4348
Co ×1 at 0.0432 0.4914 0.6784
Co ×1 at 0.9517 0.4225 0.1892
O ×1 at 0.1525 0.2543 0.9717
O ×1 at 0.7259 0.2096 0.3708
O ×1 at 0.7334 0.4735 0.6806
O ×1 at 0.2257 0.7555 0.5791
O ×1 at 0.2006 0.4648 0.3335
O ×1 at 0.7228 0.7310 0.1171
Volume 169.4 Å³ per formula unit, formation energy -2027 kJ/mol